Crystal structures (calculated, ±0.7 kcal/mol per atom)

### NaYZrSiS2O12
Space group Cc (No. 9), 216 atoms in the conventional cell
Cell: a = 15.676 Å, b = 8.990 Å, c = 23.383 Å, β = 90.58 °
Na ×4 at 0.0225 0.8482 0.4917
Na ×4 at 0.1779 0.3339 0.8204
Na ×4 at 0.3981 0.0943 0.1598
Y ×4 at 0.4969 0.5000 0.6420
Y ×4 at 0.1565 0.4970 0.9747
Y ×4 at 0.3322 0.0012 0.3112
Zr ×4 at 0.0069 0.9919 0.3534
Zr ×4 at 0.1583 0.4943 0.6858
Zr ×4 at 0.3326 0.0074 0.0207
Si ×4 at 0.0037 0.7124 0.2480
Si ×4 at 0.0141 0.6314 0.5807
Si ×4 at 0.1859 0.1364 0.9145
S ×4 at 0.3525 0.6290 0.2499
S ×4 at 0.1379 0.1600 0.2523
S ×4 at 0.1756 0.2102 0.5843
S ×4 at 0.3021 0.6495 0.5854
S ×4 at 0.3427 0.7148 0.9206
S ×4 at 0.4679 0.1653 0.9196
O ×4 at 0.0211 0.8226 0.3035
O ×4 at 0.3988 0.5597 0.2981
O ×4 at 0.0888 0.1357 0.3056
O ×4 at 0.4836 0.7010 0.6900
O ×4 at 0.0939 0.9101 0.7046
O ×4 at 0.3972 0.3919 0.6966
O ×4 at 0.1915 0.3024 0.6359
O ×4 at 0.0699 0.5580 0.6342
O ×4 at 0.2589 0.6175 0.6398
O ×4 at 0.1552 0.6965 0.0357
O ×4 at 0.2544 0.4077 0.0371
O ×4 at 0.0607 0.3908 0.0209
O ×4 at 0.3624 0.8166 0.9692
O ×4 at 0.2395 0.0717 0.9695
O ×4 at 0.4225 0.1387 0.9740
O ×4 at 0.3217 0.2017 0.3693
O ×4 at 0.4319 0.9302 0.3753
O ×4 at 0.2324 0.8896 0.3552
O ×4 at 0.4219 0.3721 0.4116
O ×4 at 0.4566 0.6775 0.4041
O ×4 at 0.0926 0.9509 0.4128
O ×4 at 0.1072 0.1044 0.5944
O ×4 at 0.0004 0.8065 0.5889
O ×4 at 0.3880 0.5885 0.5861
O ×4 at 0.0952 0.3759 0.7411
O ×4 at 0.1430 0.6781 0.7432
O ×4 at 0.2671 0.4411 0.7464
O ×4 at 0.2737 0.6158 0.9354
O ×4 at 0.1659 0.3114 0.9194
O ×4 at 0.0585 0.6341 0.9266
O ×4 at 0.2551 0.8731 0.0735
O ×4 at 0.3084 0.1853 0.0812
O ×4 at 0.4239 0.9592 0.0789
O ×4 at 0.4281 0.0964 0.2581
O ×4 at 0.3417 0.7877 0.2607
O ×4 at 0.2239 0.1011 0.2579
Volume 274.6 Å³ per formula unit, formation energy -1094 kcal/mol

---

### Na3YZr3Si3S3O24
Space group P1 (No. 1), 111 atoms in the conventional cell
Cell: a = 8.958 Å, b = 8.960 Å, c = 22.829 Å, α = 90.06 °, β = 90.24 °, γ = 119.47 °
Na: neighbours 5 to 7 O at 2.25–2.98 Å
Y: neighbours 6 O at 2.10–2.52 Å
Zr: neighbours 6 O at 1.92–2.33 Å
Si: neighbours 4 O at 1.59–1.66 Å
S: neighbours 4 O at 1.45–1.49 Å
O: neighbours 0 to 1 S at 1.45–1.49 Å, 0 to 1 Y at 2.10–2.52 Å, 0 to 1 Si at 1.59–1.66 Å, 0 to 2 Na at 2.25–2.98 Å, 0 to 1 Zr at 1.92–2.33 Å
Volume 531.7 Å³ per formula unit, formation energy -2349 kcal/mol

---

### Na8Y2Zr2Si5SO24
Space group P1 (No. 1), 126 atoms in the conventional cell
Cell: a = 9.199 Å, b = 9.208 Å, c = 22.210 Å, α = 90.56 °, β = 90.30 °, γ = 119.90 °
Na: neighbours 5 to 8 O at 2.27–3.03 Å
Y: neighbours 6 to 7 O at 2.11–2.89 Å
Zr: neighbours 6 O at 1.95–2.41 Å
Si: neighbours 4 O at 1.60–1.65 Å
S: neighbours 4 O at 1.46–1.48 Å
O: neighbours 0 to 1 Si at 1.60–1.65 Å, 1 to 4 Na at 2.27–3.03 Å, 0 to 2 Y at 2.11–2.89 Å, 0 to 1 Zr at 1.95–2.41 Å, 0 to 1 S at 1.46–1.48 Å
Volume 543.6 Å³ per formula unit, formation energy -2863 kcal/mol

---

### Na6Y4Zr4Si5S7O48
Space group P1 (No. 1), 222 atoms in the conventional cell
Cell: a = 8.968 Å, b = 15.604 Å, c = 22.749 Å, α = 90.40 °, β = 90.24 °, γ = 90.12 °
Na: neighbours 5 to 8 O at 2.21–3.03 Å
Y: neighbours 6 to 8 O at 2.04–3.18 Å
Zr: neighbours 6 O at 1.89–2.38 Å
Si: neighbours 4 O at 1.58–1.68 Å
S: neighbours 4 O at 1.44–1.49 Å
O: neighbours 0 to 1 S at 1.44–1.49 Å, 0 to 2 Y at 2.04–3.18 Å, 0 to 1 Zr at 1.89–2.38 Å, 0 to 1 Si at 1.58–1.68 Å, 0 to 2 Na at 2.21–3.03 Å
Volume 1061.2 Å³ per formula unit, formation energy -4601 kcal/mol

---

### Na14Y4Zr4Si9S3O48
Space group P1 (No. 1), 246 atoms in the conventional cell
Cell: a = 9.151 Å, b = 15.884 Å, c = 22.003 Å, α = 89.66 °, β = 89.71 °, γ = 89.96 °
Na: neighbours 4 to 8 O at 2.25–3.05 Å
Y: neighbours 6 to 8 O at 2.08–3.16 Å
Zr: neighbours 6 O at 1.94–2.48 Å
Si: neighbours 4 O at 1.59–1.69 Å
S: neighbours 4 O at 1.46–1.50 Å
O: neighbours 0 to 1 Si at 1.59–1.69 Å, 0 to 2 Y at 2.08–3.16 Å, 0 to 4 Na at 2.25–3.05 Å, 0 to 1 S at 1.46–1.50 Å, 0 to 1 Zr at 1.94–2.48 Å
Volume 1066.0 Å³ per formula unit, formation energy -5501 kcal/mol

---

### Na10Y4Zr4Si7S5O48
Space group P1 (No. 1), 234 atoms in the conventional cell
Cell: a = 9.090 Å, b = 15.750 Å, c = 22.645 Å, α = 91.34 °, β = 90.04 °, γ = 90.23 °
Na: neighbours 4 to 9 O at 2.20–3.05 Å
Y: neighbours 6 to 7 O at 2.09–2.82 Å
Zr: neighbours 6 to 7 O at 1.93–2.40 Å
Si: neighbours 4 O at 1.58–1.68 Å
S: neighbours 4 O at 1.44–1.50 Å
O: neighbours 0 to 1 S at 1.44–1.50 Å, 0 to 1 Y at 2.09–2.82 Å, 0 to 3 Na at 2.20–3.05 Å, 0 to 1 Si at 1.58–1.68 Å, 0 to 1 Zr at 1.93–2.40 Å
Volume 1080.4 Å³ per formula unit, formation energy -5031 kcal/mol

---

### Na10Zn8SiS11O48
Space group P1 (No. 1), 234 atoms in the conventional cell
Cell: a = 8.746 Å, b = 15.183 Å, c = 21.493 Å, α = 90.15 °, β = 90.02 °, γ = 90.03 °
Na: neighbours 6 to 9 O at 2.25–3.04 Å
Zn: neighbours 5 to 6 O at 1.89–2.32 Å
Si: neighbours 4 O at 1.62–1.64 Å
S: neighbours 4 O at 1.45–1.49 Å
O: neighbours 0 to 1 S at 1.45–1.49 Å, 0 to 1 Zn at 1.89–2.32 Å, 0 to 3 Na at 2.25–3.04 Å, 0 to 1 Si at 1.62–1.64 Å
Volume 951.3 Å³ per formula unit, formation energy -3433 kcal/mol

---

### Na4Zn2SiS2O12
Space group Cc (No. 9), 252 atoms in the conventional cell
Cell: a = 15.317 Å, b = 9.127 Å, c = 21.594 Å, β = 90.70 °
Na: neighbours 6 to 9 O at 2.25–3.02 Å
Zn: neighbours 4 to 5 O at 1.88–2.24 Å
Si: neighbours 4 O at 1.62–1.65 Å
S: neighbours 4 O at 1.46–1.50 Å
O: neighbours 0 to 1 Si at 1.62–1.65 Å, 0 to 1 Zn at 1.88–2.24 Å, 1 to 4 Na at 2.25–3.02 Å, 0 to 1 S at 1.46–1.50 Å
Volume 251.5 Å³ per formula unit, formation energy -1017 kcal/mol


ESiO3, E = Zr, Mo, Pd and Cd, space group Pm-3m (No. 221) (±0.03 eV/atom)

compound: ZrSiO3, MoSiO3, PdSiO3, CdSiO3
a (Å): 3.581, 3.580, 3.542, 3.556
volume per formula unit (Å³): 45.9, 45.9, 44.5, 45.0
E–O distance (Å): 2.53, 2.53, 2.50, 2.51
formation energy (eV/atom): −2.107, −1.401, −1.359, −2.166


Crystal structures (±0.05 eV/atom)

### SiO2
Space group P1 (No. 1), 90 atoms in the conventional cell
Cell: a = 4.759 Å, b = 4.906 Å, c = 54.335 Å, α = 88.64 °, β = 89.42 °, γ = 62.12 °
Si: neighbours 3 to 4 O at 1.58–1.66 Å, 0 to 1 Si at 2.37–2.38 Å
O: neighbours 1 to 2 Si at 1.58–1.66 Å, 0 to 1 O at 1.49 Å
Volume 37.4 Å³ per formula unit, formation energy -2.934 eV/atom

### Mg3Si2
Space group P-1 (No. 2), 20 atoms in the conventional cell
Cell: a = 5.179 Å, b = 5.321 Å, c = 14.190 Å, α = 82.60 °, β = 88.41 °, γ = 80.01 °
Mg ×2 at 0.5783 0.4459 0.7554; neighbours 4 Si at 2.74–3.06 Å, 7 Mg at 3.13–3.50 Å
Mg ×2 at 0.1535 0.0341 0.7584; neighbours 5 Si at 2.79–3.05 Å, 8 Mg at 3.06–3.50 Å
Mg ×2 at 0.6830 0.8799 0.8725; neighbours 4 Si at 2.62–2.95 Å, 8 Mg at 3.06–3.39 Å
Mg ×2 at 0.0449 0.6048 0.6303; neighbours 4 Si at 2.63–2.84 Å, 7 Mg at 2.91–3.30 Å
Mg ×2 at 0.7879 0.2921 0.0029; neighbours 5 Si at 2.80–3.00 Å, 7 Mg at 3.17–3.49 Å
Mg ×2 at 0.7663 0.8928 0.4644; neighbours 6 Si at 2.75–3.03 Å, 6 Mg at 2.91–3.16 Å
Si ×2 at 0.3013 0.2218 0.9315; neighbours 1 Si at 2.38 Å, 8 Mg at 2.64–3.06 Å
Si ×2 at 0.7020 0.3681 0.5406; neighbours 2 Si at 2.47–2.52 Å, 6 Mg at 2.72–3.00 Å
Si ×2 at 0.0591 0.5331 0.8173; neighbours 1 Si at 2.38 Å, 7 Mg at 2.62–3.00 Å
Si ×2 at 0.6362 0.0138 0.6647; neighbours 1 Si at 2.47 Å, 7 Mg at 2.74–3.05 Å
Volume 95.5 Å³ per formula unit, formation energy 0.010 eV/atom

### TbRu2Sn
Space group Fm-3m (No. 225), 16 atoms in the conventional cell
Cell: a = 6.527 Å
Tb ×4 at 0.0000 0.0000 0.0000; neighbours 8 Ru at 2.83 Å, 6 Sn at 3.26 Å, 12 Tb at 4.62 Å
Sn ×4 at 0.5000 0.5000 0.5000; neighbours 8 Ru at 2.83 Å, 6 Tb at 3.26 Å
Ru ×8 at 0.7500 0.2500 0.7500; neighbours 4 Tb at 2.83 Å, 4 Sn at 2.83 Å, 6 Ru at 3.26 Å
Volume 69.5 Å³ per formula unit, formation energy -0.411 eV/atom


Crystal structures (±0.7 kcal/mol per atom)

### SiO2
Space group Fdd2 (No. 43), 96 atoms in the conventional cell
Cell: a = 10.089 Å, b = 17.070 Å, c = 9.764 Å
Si ×16 at 0.3653 0.4534 0.3909; neighbours 4 O at 1.60 Å
Si ×16 at 0.6076 0.7262 0.3577; neighbours 4 O at 1.59–1.61 Å
O ×16 at 0.2516 0.4853 0.4908; neighbours 2 Si at 1.59 Å
O ×16 at 0.3220 0.4662 0.2336; neighbours 2 Si at 1.61 Å
O ×8 at 0.2500 0.2500 0.6728; neighbours 2 Si at 1.61 Å
O ×8 at 0.2500 0.7500 0.7953; neighbours 2 Si at 1.61 Å
O ×16 at 0.3869 0.3614 0.4175; neighbours 2 Si at 1.61 Å
Volume 52.5 Å³ per formula unit, formation energy -218 kcal/mol

### SiO2
Space group Cmc2_1 (No. 36), 72 atoms in the conventional cell
Cell: a = 14.000 Å, b = 17.235 Å, c = 5.010 Å
Si ×8 at 0.7039 0.0487 0.2586; neighbours 4 O at 1.60 Å
Si ×8 at 0.7059 0.7109 0.2590; neighbours 4 O at 1.60–1.62 Å
Si ×4 at 0.5000 0.7737 0.2310; neighbours 4 O at 1.60 Å
Si ×4 at 0.5000 0.1216 0.2314; neighbours 4 O at 1.60 Å
O ×8 at 0.2722 0.0209 0.9602; neighbours 2 Si at 1.60 Å
O ×4 at 0.5000 0.1958 0.4269; neighbours 2 Si at 1.61 Å
O ×8 at 0.5922 0.9306 0.7879; neighbours 2 Si at 1.60 Å
O ×8 at 0.2321 0.1229 0.3314; neighbours 2 Si at 1.60 Å
O ×8 at 0.4072 0.2787 0.7827; neighbours 2 Si at 1.60 Å
O ×4 at 0.5000 0.1517 0.9271; neighbours 2 Si at 1.61 Å
O ×8 at 0.2407 0.7696 0.4616; neighbours 2 Si at 1.60 Å
Volume 50.4 Å³ per formula unit, formation energy -219 kcal/mol

### SiO2
Space group C2 (No. 5), 84 atoms in the conventional cell
Cell: a = 24.891 Å, b = 5.041 Å, c = 12.365 Å, β = 108.69 °
Si ×4 at 0.3757 0.9944 0.7213; neighbours 4 O at 1.60 Å
Si ×4 at 0.2150 0.4959 0.5106; neighbours 4 O at 1.59–1.61 Å
Si ×4 at 0.2142 0.5083 0.7637; neighbours 4 O at 1.60 Å
Si ×4 at 0.4302 0.5005 0.0743; neighbours 4 O at 1.60 Å
Si ×4 at 0.3657 0.9970 0.1031; neighbours 4 O at 1.60 Å
Si ×4 at 0.0612 0.9973 0.1738; neighbours 4 O at 1.59–1.62 Å
Si ×4 at 0.2855 0.0081 0.8540; neighbours 4 O at 1.60 Å
O ×4 at 0.4194 0.4824 0.9390; neighbours 2 Si at 1.61 Å
O ×4 at 0.1866 0.4526 0.0117; neighbours 2 Si at 1.61 Å
O ×4 at 0.2636 0.3095 0.8345; neighbours 2 Si at 1.61 Å
O ×4 at 0.3432 0.9352 0.5889; neighbours 2 Si at 1.60 Å
O ×4 at 0.0045 0.9301 0.8574; neighbours 2 Si at 1.59–1.61 Å
O ×4 at 0.4010 0.2896 0.7346; neighbours 2 Si at 1.60 Å
O ×4 at 0.1561 0.4477 0.7900; neighbours 2 Si at 1.60 Å
O ×4 at 0.3322 0.9592 0.7921; neighbours 2 Si at 1.60 Å
O ×4 at 0.3891 0.2948 0.1078; neighbours 2 Si at 1.60 Å
O ×4 at 0.4270 0.7893 0.7712; neighbours 2 Si at 1.61 Å
O ×4 at 0.4162 0.7950 0.1072; neighbours 2 Si at 1.61 Å
O ×4 at 0.2636 0.2907 0.5052; neighbours 2 Si at 1.61 Å
O ×4 at 0.2964 0.9698 0.3701; neighbours 2 Si at 1.59 Å
O ×4 at 0.2662 0.3088 0.1983; neighbours 2 Si at 1.60–1.61 Å
Volume 52.5 Å³ per formula unit, formation energy -219 kcal/mol

### SiO2
Space group P2_1/c (No. 14), 24 atoms in the conventional cell
Cell: a = 5.077 Å, b = 8.090 Å, c = 9.273 Å, β = 119.91 °
Si ×4 at 0.3436 0.7476 0.3976; neighbours 4 O at 1.60 Å
Si ×4 at 0.7133 0.9009 0.7553; neighbours 4 O at 1.60 Å
O ×4 at 0.0420 0.8285 0.8868; neighbours 2 Si at 1.61 Å
O ×4 at 0.5068 0.3880 0.6669; neighbours 2 Si at 1.61 Å
O ×4 at 0.2570 0.9089 0.2817; neighbours 2 Si at 1.60 Å
O ×4 at 0.4203 0.2951 0.9134; neighbours 2 Si at 1.60 Å
Volume 41.3 Å³ per formula unit, formation energy -219 kcal/mol

### SiO2
Space group P1 (No. 1), 144 atoms in the conventional cell
Cell: a = 13.334 Å, b = 15.595 Å, c = 15.643 Å, α = 79.09 °, β = 64.78 °, γ = 64.87 °
Si: neighbours 4 O at 1.60–1.62 Å
O: neighbours 2 Si at 1.60–1.62 Å
Volume 55.5 Å³ per formula unit, formation energy -218 kcal/mol

### SiO2
Space group P6_3/m (No. 176), 72 atoms in the conventional cell
Cell: a = 13.591 Å, c = 8.704 Å
Si ×12 at 0.3383 0.8722 0.0715; neighbours 4 O at 1.60 Å
Si ×12 at 0.5442 0.8689 0.9282; neighbours 4 O at 1.60 Å
O ×12 at 0.5782 0.7922 0.4694; neighbours 2 Si at 1.60 Å
O ×12 at 0.6334 0.6335 0.0359; neighbours 2 Si at 1.61 Å
O ×6 at 0.1587 0.7078 0.7500; neighbours 2 Si at 1.60 Å
O ×6 at 0.8613 0.4987 0.7500; neighbours 2 Si at 1.61 Å
O ×12 at 0.4172 0.8411 0.9686; neighbours 2 Si at 1.61 Å
Volume 58.0 Å³ per formula unit, formation energy -218 kcal/mol


Lowest-energy products of mixtures of solids, 0 K

SiO2 + TcO2: no products of lower energy found
TiTe2 + CrTe3: no products of lower energy found
RbF + Pt: no products of lower energy found